Polymorphs of NaSbO7 (computed, ±1.4 kcal/mol)

1) P1, 120.2 Å³ per formula unit, energy above the lowest 0.0 kcal/mol; a = 5.610 Å, b = 6.397 Å, c = 7.163 Å, α = 87.5 °, β = 69.4 °, γ = 88.5 °
   Na: 8 O at 2.25–2.82 Å
   Sb: 5 O at 1.82–2.03 Å
   O: 0 to 1 Sb at 1.82–2.03 Å, 1 to 2 Na at 2.25–2.82 Å, 0 to 1 O at 1.20–1.47 Å
2) Cmc2_1, 128.5 Å³ per formula unit, energy above the lowest 26.4 kcal/mol; a = 6.751 Å, b = 12.300 Å, c = 6.192 Å
   Na: 6 O at 2.35–3.03 Å
   Sb: 5 O at 1.83–2.29 Å
   O: 0 to 2 O at 1.20–1.44 Å, 0 to 1 Sb at 1.83–2.29 Å, 0 to 2 Na at 2.35–3.03 Å

---

Polymorphs of Na3MgSbS4

A) Cm, 214.6 Å³ per formula unit, relative energy 15.0 kcal/mol; a = 8.048 Å, b = 8.481 Å, c = 6.314 Å, β = 95.2 °
   Na: 5 to 6 S at 2.66–3.54 Å
   Mg: 4 S at 2.26–2.48 Å
   Sb: 3 S at 2.45 Å
   S: 0 to 1 Sb at 2.45 Å, 1 Mg at 2.26–2.48 Å, 4 to 5 Na at 2.66–3.54 Å

B) P1, 222.3 Å³ per formula unit, relative energy 0.0 kcal/mol; a = 5.664 Å, b = 6.495 Å, c = 7.203 Å, α = 86.5 °, β = 67.7 °, γ = 65.9 °
   Na: 3 to 5 S at 2.61–2.98 Å
   Mg: 4 S at 2.37–2.56 Å
   Sb: 3 S at 2.41–2.48 Å
   S: 1 Mg at 2.37–2.56 Å, 3 to 4 Na at 2.61–2.98 Å, 0 to 1 Sb at 2.41–2.48 Å

---

Polymorphs of NaSbO3 (±0.8 kcal/mol)

1) P-1, 67.2 Å³ per formula unit, energy above the lowest 6.6 kcal/mol; a = 7.929 Å, b = 7.960 Å, c = 8.184 Å, α = 109.9 °, β = 109.4 °, γ = 108.0 °
   Na: 6 to 7 O at 2.36–3.04 Å
   Sb: 6 O at 1.95–1.99 Å
   O: 2 Sb at 1.95–1.99 Å, 2 to 3 Na at 2.36–3.04 Å

2) Pnna, 60.4 Å³ per formula unit, energy above the lowest 4.9 kcal/mol; a = 5.322 Å, b = 5.377 Å, c = 8.446 Å
   Na: 6 O at 2.15–2.46 Å
   Sb: 6 O at 1.96–2.02 Å
   O: 2 Sb at 1.96–2.02 Å, 2 Na at 2.15–2.46 Å

3) R-3, 63.7 Å³ per formula unit, energy above the lowest 0.0 kcal/mol; a = 5.282 Å, c = 15.823 Å
   Na: 6 O at 2.30–2.53 Å
   Sb: 6 O at 1.97–2.01 Å
   O: 2 Sb at 1.97–2.01 Å, 2 Na at 2.30–2.53 Å

---

Polymorphs of NaSbS2 (±7 meV/atom)

A) C2/c, 93.9 Å³ per formula unit, energy above the lowest 0 meV/atom; a = 8.210 Å, b = 8.170 Å, c = 6.804 Å, β = 124.6 °
   Na (0.000, 0.866, 0.750): 6 S at 2.89–2.93 Å
   Sb (0.000, 0.395, 0.750): 4 S at 2.44–2.75 Å
   S (0.279, 0.911, 0.259): 2 Sb at 2.44–2.75 Å, 3 Na at 2.89–2.93 Å

B) Pm, 93.7 Å³ per formula unit, energy above the lowest 30 meV/atom; a = 4.144 Å, b = 3.880 Å, c = 5.831 Å, β = 91.6 °
   Na (0.996, 0.000, 0.002): 6 S at 2.85–2.97 Å
   Sb (0.456, 0.500, 0.550): 3 S at 2.36–2.58 Å
   S (0.052, 0.000, 0.495): 2 Sb at 2.58 Å, 2 Na at 2.88–2.97 Å
   S (0.495, 0.500, 0.954): 1 Sb at 2.36 Å, 4 Na at 2.85 Å

C) C2/c, 93.7 Å³ per formula unit, energy above the lowest 0 meV/atom; a = 8.203 Å, b = 8.160 Å, c = 6.797 Å, β = 124.5 °
   Na (0.500, 0.134, 0.250): 6 S at 2.89–2.92 Å
   Sb (0.500, 0.395, 0.750): 4 S at 2.44–2.75 Å
   S (0.221, 0.911, 0.240): 2 Sb at 2.44–2.75 Å, 3 Na at 2.89–2.92 Å